## Crystal structures (calculated, ±0.05 eV per atom)

### Cs2ZrAg2Te4
Space group C222 (No. 21), 18 atoms in the conventional cell
Cell: a = 6.498 Å, b = 15.077 Å, c = 6.489 Å
Cs ×4; neighbours 8 Te at 3.86–3.94 Å, 4 Ag at 4.39–4.44 Å, 2 Zr at 4.44 Å, 4 Cs at 4.51–4.68 Å
Zr ×2; neighbours 4 Te at 2.74 Å, 4 Ag at 3.24 Å, 4 Cs at 4.44 Å
Ag ×2; neighbours 4 Te at 2.81 Å, 2 Zr at 3.24 Å, 4 Cs at 4.39 Å
Ag ×2; neighbours 4 Te at 2.80 Å, 2 Zr at 3.25 Å, 4 Cs at 4.44 Å
Te ×8; neighbours 1 Zr at 2.74 Å, 2 Ag at 2.80 Å, 4 Cs at 3.86–3.94 Å
Volume 317.9 Å³ per formula unit, formation energy -8.34 eV per formula unit

### CuAg3
Space group P6_3/mmc (No. 194), 8 atoms in the conventional cell
Cell: a = 5.602 Å, c = 4.582 Å
Cu ×2; neighbours 12 Ag at 2.79 Å
Ag ×6; neighbours 8 Ag at 2.76–2.84 Å, 4 Cu at 2.79 Å
Volume 62.3 Å³ per formula unit, formation energy 0.26 eV per formula unit

### DyCu4Ag
Space group F-43m (No. 216), 24 atoms in the conventional cell
Cell: a = 7.093 Å
Dy ×4; neighbours 12 Cu at 2.94 Å, 4 Ag at 3.07 Å
Cu ×16; neighbours 6 Cu at 2.49–2.53 Å, 3 Ag at 2.94 Å, 3 Dy at 2.94 Å
Ag ×4; neighbours 12 Cu at 2.94 Å, 4 Dy at 3.07 Å
Volume 89.2 Å³ per formula unit, formation energy -1.37 eV per formula unit

### AgCuF3
Space group P2_1/c (No. 14), 20 atoms in the conventional cell
Cell: a = 7.561 Å, b = 5.685 Å, c = 5.738 Å, β = 90.57 °
Cu ×2; neighbours 6 F at 1.88–2.25 Å
Cu ×2; neighbours 6 F at 1.89–2.25 Å
Ag ×4; neighbours 4 F at 2.42–2.61 Å
F ×4; neighbours 2 Cu at 1.88–2.25 Å, 1 Ag at 2.42 Å
F ×4; neighbours 2 Cu at 1.89–2.25 Å, 1 Ag at 2.42 Å
F ×4; neighbours 2 Cu at 1.95 Å, 2 Ag at 2.43–2.61 Å
Volume 61.7 Å³ per formula unit, formation energy -7.86 eV per formula unit

### CuAgInGaTe4
Space group I-4 (No. 82), 16 atoms in the conventional cell
Cell: a = 6.235 Å, c = 12.215 Å
In ×2; neighbours 4 Te at 2.78 Å
Ga ×2; neighbours 4 Te at 2.62 Å
Cu ×2; neighbours 4 Te at 2.58 Å
Ag ×2; neighbours 4 Te at 2.75 Å
Te ×8; neighbours 1 Cu at 2.58 Å, 1 Ga at 2.62 Å, 1 Ag at 2.75 Å, 1 In at 2.78 Å
Volume 237.5 Å³ per formula unit, formation energy -2.87 eV per formula unit

### AgCuGa2Se4
Space group I-4 (No. 82), 16 atoms in the conventional cell
Cell: a = 5.765 Å, c = 11.019 Å
Ga ×2; neighbours 4 Se at 2.40 Å
Ga ×2; neighbours 4 Se at 2.42 Å
Cu ×2; neighbours 4 Se at 2.43 Å
Ag ×2; neighbours 4 Se at 2.59 Å
Se ×8; neighbours 2 Ga at 2.40 Å, 1 Cu at 2.43 Å, 1 Ag at 2.59 Å
Volume 183.1 Å³ per formula unit, formation energy -4.82 eV per formula unit